# Mixtures of solids and their lowest-energy products at 0 K (computed)

RhBr3 + HfBr4: no products of lower energy found
PuO2 + Zn: no products of lower energy found
Al2S3 + P2S5 = 2 AlPS4   -65 ± 30 kJ/mol

RhBr3 + Dy → Rh + DyBr3
Formation energies (kcal/mol): RhBr3 −48; Dy 0; Rh 0; DyBr3 −188.
ΔE = 1×(0) + 1×(−188) − 1×(−48) − 1×(0) = −140 ± 2 kcal/mol

MgO + 3 Li → LiMg + Li2O
Formation energies (kcal/mol): MgO −144; Li 0; LiMg −2; Li2O −144.
ΔE = 1×(−2) + 1×(−144) − 1×(−144) − 3×(0) = −2 ± 2 kcal/mol

HfO2 + ThO2: no products of lower energy found

2 PuS2 + Fe → FeS + Pu2S3
Formation energies (kcal/mol): PuS2 −124.7; Fe 0.0; FeS −21.4; Pu2S3 −250.6.
ΔE = 1×(−21.4) + 1×(−250.6) − 2×(−124.7) − 1×(0.0) ≈ −23 ± 14 kcal/mol

Au2O3 + 2 Eu2O3 → Eu4Au2O9
Formation energies (kcal/mol): Au2O3 −7.4; Eu2O3 −398.4; Eu4Au2O9 −837.0.
ΔE = 1×(−837.0) − 1×(−7.4) − 2×(−398.4) ≈ −33 ± 6 kcal/mol

RhCl3 + LaCl3: no products of lower energy found

# Crystal structures of K8Rh3Br18O10 (±6 kcal/mol)

1) P2_1/c, 1041.2 Å³ per formula unit, relative energy 0.0 kcal/mol
   K: 1 to 2 O at 2.89–3.26 Å, 9 Br at 3.22–4.10 Å
   Rh: 6 Br at 2.45–2.49 Å
   Br: 1 Rh at 2.45–2.49 Å, 4 K at 3.22–4.10 Å
   O: 1 to 2 O at 1.21–1.29 Å, 0 to 2 K at 2.89–3.26 Å
2) P2/m, 1066.4 Å³ per formula unit, relative energy 133.9 kcal/mol
   K: 7 to 8 Br at 3.16–4.07 Å, 2 O at 2.66–3.45 Å
   Rh: 5 to 6 Br at 2.43–2.56 Å
   Br: 0 to 1 Rh at 2.43–2.56 Å, 0 to 4 K at 3.16–4.07 Å, 0 to 2 O at 1.65 Å
   O: 0 to 2 O at 1.44 Å, 1 to 2 K at 2.66–3.45 Å, 0 to 1 Br at 1.65 Å

# Mixtures of solids and their lowest-energy products at 0 K

2 RhBr3 + 3 Fe → 2 Rh + 3 FeBr2   -300 ± 20 kJ/mol
HoI3 + Ta: no products of lower energy found
CdCl2 + CeCl3: no products of lower energy found
Bi2Se3 + 3 Ni → NiSe + 2 NiBiSe   -111 ± 30 kJ/mol

# TRh3C in Pm-3m (No. 221): T = Ce, Eu, Tb, Er, Tm, Yb and Lu (±0.05 eV per atom)

compound,a (Å),T–Rh distance (Å),formation energy from the elements (eV per formula unit)
CeRh3C,4.187,2.96,-2.07
EuRh3C,4.154,2.94,-1.28
TbRh3C,4.138,2.93,-2.46
ErRh3C,4.118,2.91,-2.66
TmRh3C,4.113,2.91,-2.67
YbRh3C,4.108,2.91,-2.01
LuRh3C,4.099,2.90,-2.81

# Crystal structures of Rh2C3N6 (±7 meV/atom)

a) C2/m, 121.2 Å³ per formula unit, relative energy 167 meV/atom; a = 15.824 Å, b = 3.121 Å, c = 5.071 Å, β = 104.6 °
   Rh (0.166, 0.000, 0.332): 6 N at 1.98–2.12 Å
   C (0.329, 0.000, 0.168): 2 N at 1.20–1.27 Å
   C (0.000, 0.000, 0.500): 2 N at 1.22 Å
   N (0.152, 0.500, 0.047): 1 C at 1.20 Å, 2 Rh at 2.10 Å
   N (0.197, 0.500, 0.616): 1 C at 1.27 Å, 3 Rh at 2.10–2.12 Å
   N (0.040, 0.000, 0.322): 1 C at 1.22 Å, 1 Rh at 1.98 Å

b) R-3c, 120.5 Å³ per formula unit, relative energy 0 meV/atom; a = 5.470 Å, c = 27.907 Å
   Rh (0.000, 0.000, 0.165): 6 N at 2.03–2.09 Å
   C (0.344, 0.333, 0.083): 2 N at 1.23 Å
   N (0.331, 0.294, 0.127): 1 C at 1.23 Å, 2 Rh at 2.03–2.09 Å

# Crystal structures of Ca3CoRhO6 (±1.7 kcal/mol)

A) R-3c, 128.1 Å³ per formula unit, relative energy 0.4 kcal/mol; a = 9.127 Å, c = 10.650 Å
   Ca: 8 O at 2.31–2.57 Å
   Co: 6 O at 2.09 Å
   Rh: 6 O at 2.00 Å
   O: 1 Rh at 2.00 Å, 1 Co at 2.09 Å, 4 Ca at 2.31–2.57 Å

B) P2_1/c, 128.3 Å³ per formula unit, relative energy 0.0 kcal/mol; a = 8.847 Å, b = 9.157 Å, c = 6.343 Å, β = 92.8 °
   Ca: 8 O at 2.29–2.64 Å
   Co: 6 O at 2.00–2.23 Å
   Rh: 6 O at 1.99 Å
   O: 1 Rh at 1.99 Å, 1 Co at 2.00–2.23 Å, 4 Ca at 2.29–2.64 Å

C) C2/c, 128.2 Å³ per formula unit, relative energy 0.2 kcal/mol; a = 8.825 Å, b = 9.119 Å, c = 6.380 Å, β = 92.9 °
   Ca: 8 O at 2.29–2.63 Å
   Co: 6 O at 2.06–2.17 Å
   Rh: 6 O at 1.99 Å
   O: 1 Rh at 1.99 Å, 1 Co at 2.06–2.17 Å, 4 Ca at 2.29–2.63 Å

# Crystal structures of Ca2RhCu (±3 kJ/mol)

A) Amm2, 91.0 Å³ per formula unit, energy above the lowest 0.0 kJ/mol
   Ca: 3 Rh at 2.99–3.11 Å, 4 Cu at 3.05 Å, 10 Ca at 3.65–4.20 Å
   Ca: 3 Cu at 2.98–3.12 Å, 4 Rh at 3.05 Å, 10 Ca at 3.65–4.20 Å
   Cu: 2 Rh at 2.49 Å, 7 Ca at 2.98–3.12 Å
   Rh: 2 Cu at 2.49 Å, 7 Ca at 2.99–3.11 Å
B) Fm-3m, 83.2 Å³ per formula unit, energy above the lowest 23.5 kJ/mol
   Ca: 4 Rh at 3.00 Å, 4 Cu at 3.00 Å, 6 Ca at 3.47 Å
   Cu: 8 Ca at 3.00 Å
   Rh: 8 Ca at 3.00 Å

# Crystal structures of CaRhO3 (±0.8 kcal/mol)

1) Pm-3m, 57.7 Å³ per formula unit, relative energy 30.1 kcal/mol; a = 3.864 Å
   Ca: 12 O at 2.73 Å
   Rh: 6 O at 1.93 Å
   O: 2 Rh at 1.93 Å, 4 Ca at 2.73 Å
2) P2_1/m, 55.0 Å³ per formula unit, relative energy 0.0 kcal/mol; a = 8.818 Å, b = 3.111 Å, c = 12.407 Å, β = 104.0 °
   Ca: 8 to 9 O at 2.31–2.85 Å
   Rh: 6 O at 1.92–2.06 Å
   O: 1 to 3 Rh at 1.92–2.06 Å, 2 to 4 Ca at 2.31–2.85 Å
3) Cmcm, 54.7 Å³ per formula unit, relative energy 0.2 kcal/mol; a = 3.085 Å, b = 9.796 Å, c = 7.236 Å
   Ca: 8 O at 2.32–2.48 Å
   Rh: 6 O at 1.95–2.02 Å
   O: 2 Rh at 1.95–2.02 Å, 2 to 3 Ca at 2.32–2.48 Å
4) Pnma, 55.6 Å³ per formula unit, relative energy 3.6 kcal/mol; a = 5.547 Å, b = 7.585 Å, c = 5.284 Å
   Ca: 9 O at 2.26–3.13 Å
   Rh: 6 O at 1.98–2.00 Å
   O: 2 Rh at 1.98–2.00 Å, 3 Ca at 2.26–3.13 Å

# Crystal structures of NaRhCd2 (±0.6 kcal/mol)

a) P4/mmm, 71.2 Å³ per formula unit, relative energy 0.2 kcal/mol; a = 4.680 Å, c = 3.252 Å
   Na (0.500, 0.500, 0.000): 8 Cd at 2.85 Å, 2 Na at 3.25 Å, 4 Rh at 3.31 Å
   Cd (0.000, 0.500, 0.500): 4 Na at 2.85 Å, 4 Rh at 2.85 Å, 6 Cd at 3.25–3.31 Å
   Rh (0.000, 0.000, 0.000): 8 Cd at 2.85 Å, 2 Rh at 3.25 Å, 4 Na at 3.31 Å
b) Fm-3m, 71.8 Å³ per formula unit, relative energy 0.0 kcal/mol; a = 6.599 Å
   Na (0.000, 0.000, 0.500): 8 Cd at 2.86 Å, 6 Rh at 3.30 Å
   Cd (0.250, 0.250, 0.750): 4 Rh at 2.86 Å, 4 Na at 2.86 Å, 6 Cd at 3.30 Å
   Rh (0.500, 0.000, 0.500): 8 Cd at 2.86 Å, 6 Na at 3.30 Å